## Crystal structures (calculated, machine-learned potential, ±3 kJ/mol per atom)

Li2NiPO4F
Space group Pnma (No. 62), 72 atoms in the conventional cell
Cell: a = 10.389 Å, b = 6.254 Å, c = 10.762 Å
Li ×8; neighbours 4 O at 1.99–2.14 Å
Li ×4; neighbours 1 F at 1.88 Å, 4 O at 2.03–2.13 Å
Li ×4; neighbours 1 F at 1.83 Å, 4 O at 1.96–2.34 Å
Ni ×4; neighbours 4 O at 2.01–2.05 Å, 2 F at 2.06 Å
Ni ×4; neighbours 4 O at 2.00–2.03 Å, 2 F at 2.06 Å
P ×4; neighbours 4 O at 1.53 Å
P ×4; neighbours 4 O at 1.52–1.54 Å
O ×4; neighbours 1 P at 1.53 Å, 3 Li at 2.03–2.09 Å
O ×4; neighbours 1 P at 1.54 Å, 2 Ni at 2.03 Å, 1 Li at 2.34 Å
O ×8; neighbours 1 P at 1.54 Å, 1 Ni at 2.01 Å, 2 Li at 2.05–2.12 Å
O ×8; neighbours 1 P at 1.54 Å, 2 Li at 1.96–2.14 Å, 1 Ni at 2.00 Å
O ×4; neighbours 1 P at 1.55 Å, 2 Ni at 2.05 Å, 1 Li at 2.13 Å
O ×4; neighbours 1 P at 1.52 Å, 3 Li at 1.99–2.06 Å
F ×4; neighbours 1 Li at 1.83 Å, 2 Ni at 2.06 Å
F ×4; neighbours 1 Li at 1.88 Å, 2 Ni at 2.06 Å
Volume 87.4 Å³ per formula unit, formation energy -2175 kJ/mol

LiNiPO4F
Space group C2/c (No. 15), 32 atoms in the conventional cell
Cell: a = 6.332 Å, b = 7.825 Å, c = 7.052 Å, β = 115.49 °
Li ×4; neighbours 1 F at 1.83 Å, 4 O at 2.17–2.19 Å
Ni ×4; neighbours 4 O at 1.87 Å, 2 F at 1.97 Å
P ×4; neighbours 4 O at 1.54 Å
O ×8; neighbours 1 P at 1.54 Å, 1 Ni at 1.88 Å, 1 Li at 2.17 Å
O ×8; neighbours 1 P at 1.54 Å, 1 Ni at 1.87 Å, 1 Li at 2.19 Å
F ×4; neighbours 1 Li at 1.83 Å, 2 Ni at 1.97 Å
Volume 78.8 Å³ per formula unit, formation energy -1663 kJ/mol

LiNiPO4F
Space group P1 (No. 1), 64 atoms in the conventional cell
Cell: a = 6.079 Å, b = 10.483 Å, c = 10.639 Å, α = 89.77 °, β = 89.00 °, γ = 89.83 °
Li: neighbours 3 to 4 O at 1.83–2.44 Å, 1 to 2 F at 1.80–2.29 Å
Ni: neighbours 4 O at 1.81–2.13 Å, 2 F at 1.85–2.02 Å
P: neighbours 4 O at 1.47–1.61 Å
O: neighbours 1 P at 1.47–1.61 Å, 0 to 2 Ni at 1.81–2.13 Å, 0 to 3 Li at 1.83–2.44 Å
F: neighbours 0 to 3 Li at 1.80–2.29 Å, 2 Ni at 1.85–2.02 Å
Volume 84.7 Å³ per formula unit, formation energy -1616 kJ/mol

LiNiSO4F
Space group P-1 (No. 2), 16 atoms in the conventional cell
Cell: a = 5.089 Å, b = 5.346 Å, c = 7.096 Å, α = 106.71 °, β = 107.97 °, γ = 98.78 °
Li ×2; neighbours 1 F at 1.80 Å, 3 O at 1.97–2.06 Å
Ni ×1; neighbours 2 F at 1.95 Å, 4 O at 2.03–2.10 Å
Ni ×1; neighbours 2 F at 1.96 Å, 4 O at 2.06 Å
S ×2; neighbours 4 O at 1.46–1.48 Å
O ×2; neighbours 1 S at 1.46 Å, 1 Ni at 2.03 Å
O ×2; neighbours 1 S at 1.48 Å, 1 Li at 2.02 Å, 1 Ni at 2.10 Å
O ×2; neighbours 1 S at 1.48 Å, 1 Li at 1.97 Å, 1 Ni at 2.07 Å
O ×2; neighbours 1 S at 1.48 Å, 1 Ni at 2.06 Å, 1 Li at 2.06 Å
F ×2; neighbours 1 Li at 1.80 Å, 2 Ni at 1.95 Å
Volume 84.8 Å³ per formula unit, formation energy -1507 kJ/mol

Rb2LiNiF6
Space group I4/mmm (No. 139), 20 atoms in the conventional cell
Cell: a = 5.796 Å, c = 7.908 Å
Rb ×4; neighbours 12 F at 2.86–2.90 Å
Li ×2; neighbours 6 F at 1.92–2.28 Å
Ni ×2; neighbours 6 F at 1.82–2.03 Å
F ×8; neighbours 1 Ni at 1.82 Å, 1 Li at 2.28 Å, 4 Rb at 2.86 Å
F ×4; neighbours 1 Li at 1.92 Å, 1 Ni at 2.03 Å, 4 Rb at 2.90 Å
Volume 132.8 Å³ per formula unit, formation energy -2549 kJ/mol
Same arrangement of atoms: Cs2NaRuF6, K2AgRuF6, Rb2NaTiF6, Eu2TiSbO6

LiNiRhF6
Space group P4_2nm (No. 102), 18 atoms in the conventional cell
Cell: a = 4.614 Å, c = 9.122 Å
Li ×2; neighbours 6 F at 1.99–2.00 Å
Ni ×2; neighbours 6 F at 1.99–2.01 Å
Rh ×2; neighbours 6 F at 1.97 Å
F ×4; neighbours 1 Rh at 1.97 Å, 1 Li at 1.99 Å, 1 Ni at 2.01 Å
F ×4; neighbours 1 Rh at 1.97 Å, 1 Ni at 1.99 Å, 1 Li at 2.00 Å
F ×4; neighbours 1 Rh at 1.97 Å, 1 Ni at 1.99 Å, 1 Li at 1.99 Å
Volume 97.1 Å³ per formula unit, formation energy -1939 kJ/mol
Same arrangement of atoms: CrFeTeO6, CrTiTaO6, FeVSbO6, LiMnVF6

LiNiTiF6
Space group P321 (No. 150), 27 atoms in the conventional cell
Cell: a = 8.606 Å, c = 4.536 Å
Li ×3; neighbours 6 F at 1.94–2.10 Å
Ti ×3; neighbours 6 F at 1.94–2.01 Å
Ni ×1; neighbours 6 F at 1.99 Å
Ni ×2; neighbours 6 F at 1.98–2.01 Å
F ×6; neighbours 1 Ni at 1.98 Å, 1 Ti at 1.99 Å, 1 Li at 2.08 Å
F ×6; neighbours 1 Li at 1.94 Å, 1 Ni at 1.99 Å, 1 Ti at 2.01 Å
F ×6; neighbours 1 Ti at 1.94 Å, 1 Ni at 2.01 Å, 1 Li at 2.10 Å
Volume 97.0 Å³ per formula unit, formation energy -2667 kJ/mol
Same arrangement of atoms: LiMnFeF6, LiMgAlF6, LiMnGaF6

Li2TiPO4F
Space group P1 (No. 1), 18 atoms in the conventional cell
Cell: a = 5.383 Å, b = 5.420 Å, c = 7.314 Å, α = 107.44 °, β = 107.57 °, γ = 95.80 °
Li ×1; neighbours 1 F at 1.83 Å, 3 O at 1.96 Å
Li ×1; neighbours 1 F at 2.00 Å, 4 O at 2.07–2.15 Å
Li ×1; neighbours 2 F at 1.84–2.22 Å, 3 O at 1.93–2.05 Å
Li ×1; neighbours 1 F at 1.95 Å, 4 O at 1.99–2.31 Å
Ti ×1; neighbours 4 O at 2.13–2.17 Å, 2 F at 2.14–2.23 Å
Ti ×1; neighbours 4 O at 2.13–2.16 Å, 2 F at 2.14–2.23 Å
P ×1; neighbours 4 O at 1.53 Å
P ×1; neighbours 4 O at 1.53 Å
O ×1; neighbours 1 P at 1.54 Å, 2 Li at 1.98–2.09 Å, 1 Ti at 2.15 Å
O ×1; neighbours 1 P at 1.53 Å, 2 Li at 1.99–2.05 Å, 1 Ti at 2.15 Å
O ×1; neighbours 1 P at 1.54 Å, 2 Li at 2.09–2.31 Å, 1 Ti at 2.16 Å
O ×1; neighbours 1 P at 1.54 Å, 2 Li at 1.96–2.03 Å, 1 Ti at 2.17 Å
O ×1; neighbours 1 P at 1.54 Å, 2 Li at 1.97–2.07 Å, 1 Ti at 2.15 Å
O ×1; neighbours 1 P at 1.55 Å, 2 Li at 1.97–2.15 Å, 1 Ti at 2.16 Å
O ×1; neighbours 1 P at 1.53 Å, 1 Li at 1.93 Å, 1 Ti at 2.13 Å
O ×1; neighbours 1 P at 1.53 Å, 1 Ti at 2.13 Å, 1 Li at 2.23 Å
F ×1; neighbours 3 Li at 1.95–2.22 Å, 2 Ti at 2.23 Å
F ×1; neighbours 2 Li at 1.83 Å, 2 Ti at 2.14 Å
Volume 94.9 Å³ per formula unit, formation energy -2352 kJ/mol